## Reactions of CuO with oxides of the lanthanides (calculated, machine-learned potential, ±0.15 eV)

- La: reaction La2O3 + 2 CuO → Cu2La2O5, reaction energy per formula unit formed -0.14 eV, change in volume -10.1 %
- Pr: reaction Pr2O3 + 2 CuO → Cu2Pr2O5, reaction energy per formula unit formed 0.11 eV, change in volume -16.0 %
- Nd: reaction Nd2O3 + 2 CuO → Cu2Nd2O5, reaction energy per formula unit formed 0.18 eV, change in volume -12.8 %
- Sm: reaction Sm2O3 + 2 CuO → Cu2Sm2O5, reaction energy per formula unit formed 0.04 eV, change in volume 1.3 %
- Tb: reaction Tb2O3 + 2 CuO → Cu2Tb2O5, reaction energy per formula unit formed -0.04 eV, change in volume 1.0 %
- Dy: reaction Dy2O3 + 2 CuO → Cu2Dy2O5, reaction energy per formula unit formed -0.09 eV, change in volume 1.0 %
- Ho: reaction Ho2O3 + 2 CuO → Cu2Ho2O5, reaction energy per formula unit formed -0.06 eV, change in volume 0.9 %
- Er: reaction Er2O3 + 2 CuO → Cu2Er2O5, reaction energy per formula unit formed -0.07 eV, change in volume 0.8 %
- Tm: reaction Tm2O3 + 2 CuO → Cu2Tm2O5, reaction energy per formula unit formed -0.09 eV, change in volume 0.6 %
- Lu: reaction Lu2O3 + 2 CuO → Cu2Lu2O5, reaction energy per formula unit formed 0.08 eV, change in volume 0.4 %

* * *

## Relaxed crystal structures (±0.05 eV/atom)

LiNiPO4
Space group Pnma (No. 62), 28 atoms in the conventional cell
Cell: a = 8.904 Å, b = 6.179 Å, c = 4.802 Å
Li ×4 at 0.1627 0.7500 0.4818; neighbours 4 O at 1.98–2.13 Å
Ni ×4 at 0.0000 0.5000 0.0000; neighbours 6 O at 1.98–2.20 Å
P ×4 at 0.1791 0.2500 0.4789; neighbours 4 O at 1.52–1.57 Å
O ×4 at 0.1354 0.2500 0.7920; neighbours 1 P at 1.55 Å, 1 Li at 2.02 Å, 2 Ni at 2.20 Å
O ×4 at 0.1471 0.7500 0.9245; neighbours 1 P at 1.57 Å, 2 Ni at 2.06 Å, 1 Li at 2.13 Å
O ×8 at 0.1195 0.0456 0.3428; neighbours 1 P at 1.52 Å, 1 Ni at 1.98 Å, 1 Li at 1.98 Å
Volume 66.0 Å³ per formula unit, formation energy -2.288 eV/atom

Ba3Y2WO9
Space group Immm (No. 71), 60 atoms in the conventional cell
Cell: a = 6.001 Å, b = 8.503 Å, c = 17.998 Å
Ba ×4 at 0.0000 0.2355 0.0000; neighbours 12 O at 2.98–3.08 Å
Ba ×8 at 0.5000 0.7596 0.1616; neighbours 12 O at 2.85–3.07 Å
Y ×2 at 0.0000 0.0000 0.5000; neighbours 6 O at 2.09–2.30 Å
Y ×4 at 0.0000 0.0000 0.1722; neighbours 6 O at 2.11–2.32 Å
Y ×2 at 0.5000 0.0000 0.0000; neighbours 6 O at 2.16–2.20 Å
W ×4 at 0.0000 0.5000 0.1651; neighbours 6 O at 1.92 Å
O ×4 at 0.5000 0.2537 0.0000; neighbours 2 Y at 2.09–2.16 Å, 4 Ba at 2.91–3.00 Å
O ×8 at 0.0000 0.7274 0.1700; neighbours 1 W at 1.94 Å, 1 Y at 2.32 Å, 4 Ba at 3.02–3.08 Å
O ×8 at 0.2496 0.0000 0.0896; neighbours 2 Y at 2.11–2.20 Å, 4 Ba at 2.85–2.98 Å
O ×8 at 0.7696 0.5000 0.2394; neighbours 1 W at 1.92 Å, 1 Y at 2.27 Å, 4 Ba at 3.04–3.07 Å
O ×8 at 0.2745 0.0000 0.4106; neighbours 1 W at 1.92 Å, 1 Y at 2.30 Å, 4 Ba at 3.05–3.08 Å
Volume 229.6 Å³ per formula unit, formation energy -3.309 eV/atom

C3H8N2O
Space group Fdd2 (No. 43), 112 atoms in the conventional cell
Cell: a = 13.041 Å, b = 13.983 Å, c = 5.040 Å
H ×16 at 0.6876 0.0898 0.9355; neighbours 1 N at 1.01 Å
H ×16 at 0.6022 0.4689 0.8522; neighbours 1 C at 1.09 Å
H ×16 at 0.5759 0.0899 0.3036; neighbours 1 C at 1.10 Å
H ×16 at 0.7528 0.4684 0.1697; neighbours 1 N at 1.02 Å
C ×8 at 0.7500 0.2500 0.2863; neighbours 1 O at 1.22 Å, 2 C at 1.51 Å
C ×16 at 0.5941 0.0232 0.1980; neighbours 2 H at 1.09 Å, 1 N at 1.45 Å, 1 C at 1.51 Å
N ×16 at 0.6873 0.0279 0.0404; neighbours 2 H at 1.01 Å, 1 C at 1.45 Å
O ×8 at 0.7500 0.2500 0.0451; neighbours 1 C at 1.22 Å
Volume 114.9 Å³ per formula unit, formation energy -0.246 eV/atom

Na6H18P6TeO30
Space group P6_3/m (No. 176), 122 atoms in the conventional cell
Cell: a = 11.564 Å, c = 11.988 Å
Na ×6 at 0.7178 0.8463 0.7500; neighbours 6 O at 2.33–2.46 Å
Na ×6 at 0.4281 0.5581 0.7500; neighbours 6 O at 2.34–2.48 Å
Te ×2 at 0.0000 0.0000 0.0000; neighbours 6 O at 1.91 Å
P ×12 at 0.4983 0.7482 0.9933; neighbours 4 O at 1.48–1.61 Å
H ×12 at 0.9327 0.1532 0.9276; neighbours 1 O at 0.98 Å
H ×12 at 0.7138 0.0821 0.8143; neighbours 1 O at 0.97 Å
H ×12 at 0.9064 0.3056 0.8141; neighbours 1 O at 0.97 Å
O ×12 at 0.8060 0.1935 0.9279; neighbours 1 P at 1.48 Å
O ×6 at 0.6762 0.0240 0.7500; neighbours 2 H at 0.97 Å, 2 Na at 2.33–2.38 Å
O ×12 at 0.8099 0.4043 0.9723; neighbours 2 P at 1.61 Å
O ×12 at 0.0044 0.1357 0.9061; neighbours 1 H at 0.98 Å, 1 Te at 1.91 Å, 1 Na at 2.45 Å
O ×6 at 0.9636 0.3472 0.7500; neighbours 2 H at 0.97 Å, 2 Na at 2.34–2.37 Å
O ×12 at 0.5204 0.7582 0.8714; neighbours 1 P at 1.48 Å, 3 Na at 2.41–2.48 Å
Volume 694.1 Å³ per formula unit, formation energy -1.811 eV/atom

Sr3Ca6BiV7O28
Space group Cc (No. 9), 180 atoms in the conventional cell
Cell: a = 18.945 Å, b = 10.948 Å, c = 14.266 Å, β = 116.16 °
Sr ×4 at 0.5134 0.0352 0.9810; neighbours 9 O at 2.48–3.07 Å
Sr ×4 at 0.5036 0.4534 0.9819; neighbours 9 O at 2.50–3.06 Å
Sr ×4 at 0.7125 0.2613 0.9855; neighbours 9 O at 2.49–3.04 Å
Ca ×4 at 0.2532 0.2466 0.0023; neighbours 6 O at 2.29–2.32 Å
Ca ×4 at 0.3212 0.2466 0.7989; neighbours 8 O at 2.32–3.08 Å
Ca ×4 at 0.6151 0.9532 0.8008; neighbours 8 O at 2.36–3.11 Å
Ca ×4 at 0.1118 0.0467 0.8002; neighbours 8 O at 2.32–2.99 Å
Ca ×4 at 0.8978 0.0488 0.7010; neighbours 8 O at 2.35–2.91 Å
Ca ×4 at 0.3806 0.9684 0.7021; neighbours 8 O at 2.35–2.90 Å
V ×4 at 0.5182 0.2507 0.8064; neighbours 4 O at 1.70–1.78 Å
V ×4 at 0.4574 0.2323 0.1028; neighbours 4 O at 1.70 Å
V ×4 at 0.7092 0.0139 0.1044; neighbours 4 O at 1.70–1.72 Å
V ×4 at 0.1902 0.0027 0.1043; neighbours 4 O at 1.70–1.71 Å
V ×4 at 0.5412 0.2340 0.4018; neighbours 4 O at 1.69–1.73 Å
V ×4 at 0.8128 0.9955 0.4008; neighbours 4 O at 1.68–1.75 Å
V ×4 at 0.2963 0.0217 0.4015; neighbours 4 O at 1.68–1.77 Å
Bi ×4 at 0.6743 0.2303 0.7119; neighbours 8 O at 2.21–2.82 Å
O ×4 at 0.4339 0.1680 0.7699; neighbours 1 V at 1.71 Å, 2 Ca at 2.42–2.50 Å, 1 Sr at 3.07 Å
O ×4 at 0.5887 0.1811 0.7724; neighbours 1 V at 1.78 Å, 1 Bi at 2.21 Å, 1 Ca at 2.54 Å, 1 Sr at 3.04 Å
O ×4 at 0.5020 0.4001 0.7704; neighbours 1 V at 1.70 Å, 2 Ca at 2.41–2.51 Å, 1 Sr at 3.06 Å
O ×4 at 0.4251 0.2401 0.9708; neighbours 1 V at 1.71 Å, 1 Ca at 2.37 Å, 2 Sr at 2.74–2.76 Å
O ×4 at 0.6526 0.0336 0.9737; neighbours 1 V at 1.71 Å, 1 Ca at 2.41 Å, 2 Sr at 2.68–2.71 Å
O ×4 at 0.5619 0.2503 0.9390; neighbours 1 V at 1.70 Å, 3 Sr at 2.63–2.69 Å
O ×4 at 0.3804 0.2359 0.1345; neighbours 1 V at 1.71 Å, 3 Ca at 2.32–2.51 Å
O ×4 at 0.7630 0.8829 0.1309; neighbours 1 V at 1.70 Å, 2 Ca at 2.31–2.41 Å, 1 Bi at 2.72 Å
O ×4 at 0.6482 0.9982 0.1642; neighbours 1 V at 1.72 Å, 1 Ca at 2.36 Å, 1 Bi at 2.58 Å, 1 Sr at 2.76 Å
O ×4 at 0.5042 0.0957 0.1431; neighbours 1 V at 1.71 Å, 2 Ca at 2.37–2.90 Å, 1 Sr at 2.48 Å
O ×4 at 0.1429 0.9776 0.9728; neighbours 1 V at 1.71 Å, 1 Ca at 2.39 Å, 2 Sr at 2.68–2.71 Å
O ×4 at 0.5130 0.3588 0.1570; neighbours 1 V at 1.70 Å, 2 Ca at 2.32–2.72 Å, 1 Sr at 2.64 Å
O ×4 at 0.7734 0.1325 0.1453; neighbours 1 V at 1.70 Å, 2 Ca at 2.37–2.91 Å, 1 Sr at 2.49 Å
O ×4 at 0.5007 0.1008 0.3347; neighbours 1 V at 1.73 Å, 2 Ca at 2.35–2.49 Å, 1 Sr at 2.49 Å
O ×4 at 0.2490 0.8802 0.1589; neighbours 1 V at 1.70 Å, 2 Ca at 2.32–2.83 Å, 1 Sr at 2.60 Å
O ×4 at 0.7539 0.8643 0.3592; neighbours 1 V at 1.75 Å, 1 Bi at 2.23 Å, 1 Sr at 2.65 Å, 1 Ca at 3.11 Å
O ×4 at 0.1191 0.0305 0.1452; neighbours 1 V at 1.71 Å, 1 Ca at 2.43 Å, 1 Sr at 2.54 Å, 1 Bi at 2.82 Å
O ×4 at 0.2500 0.1279 0.1348; neighbours 1 V at 1.71 Å, 2 Ca at 2.32–2.46 Å, 1 Bi at 2.66 Å
O ×4 at 0.4878 0.3647 0.3593; neighbours 1 V at 1.70 Å, 2 Ca at 2.35–2.99 Å, 1 Sr at 2.58 Å
O ×4 at 0.8679 0.0304 0.3367; neighbours 1 V at 1.71 Å, 2 Ca at 2.41–2.57 Å, 1 Sr at 2.50 Å
O ×4 at 0.6239 0.2519 0.3808; neighbours 1 V at 1.73 Å, 3 Ca at 2.29–2.49 Å
O ×4 at 0.7511 0.1189 0.3755; neighbours 1 V at 1.72 Å, 3 Ca at 2.32–2.53 Å
O ×4 at 0.2521 0.8805 0.3728; neighbours 1 V at 1.72 Å, 3 Ca at 2.30–2.52 Å
O ×4 at 0.5647 0.2029 0.5282; neighbours 1 V at 1.69 Å, 1 Bi at 2.54 Å, 1 Sr at 2.76 Å
O ×4 at 0.8747 0.9894 0.5283; neighbours 1 V at 1.68 Å, 1 Ca at 2.39 Å, 1 Sr at 2.87 Å
O ×4 at 0.2159 0.1221 0.3379; neighbours 1 V at 1.77 Å, 1 Bi at 2.28 Å, 1 Sr at 2.49 Å, 1 Ca at 2.58 Å
O ×4 at 0.3680 0.0211 0.3612; neighbours 1 V at 1.69 Å, 2 Ca at 2.39–3.08 Å, 1 Sr at 2.60 Å
O ×4 at 0.3316 0.0496 0.5299; neighbours 1 V at 1.68 Å, 1 Ca at 2.38 Å, 1 Sr at 2.92 Å
Volume 663.9 Å³ per formula unit, formation energy -2.912 eV/atom

Rb2CaNd2W4O16
Space group P1 (No. 1), 25 atoms in the conventional cell
Cell: a = 6.294 Å, b = 7.498 Å, c = 7.925 Å, α = 83.27 °, β = 73.69 °, γ = 80.33 °
Rb ×1 at 0.8193 0.8097 0.8564; neighbours 10 O at 2.78–3.75 Å
Rb ×1 at 0.1633 0.2116 0.0853; neighbours 12 O at 2.68–3.54 Å
Ca ×1 at 0.0693 0.3111 0.4819; neighbours 7 O at 2.21–2.72 Å
Nd ×1 at 0.2886 0.6997 0.1621; neighbours 7 O at 2.35–2.54 Å
Nd ×1 at 0.6992 0.3232 0.8667; neighbours 7 O at 2.27–2.52 Å
W ×1 at 0.6873 0.5055 0.3229; neighbours 6 O at 1.84–2.07 Å
W ×1 at 0.6762 0.0080 0.3123; neighbours 6 O at 1.82–2.02 Å
W ×1 at 0.3186 0.5177 0.6878; neighbours 6 O at 1.82–2.11 Å
W ×1 at 0.3385 0.0040 0.6937; neighbours 6 O at 1.84–2.10 Å
O ×1 at 0.6408 0.9350 0.5712; neighbours 2 W at 1.89–2.02 Å, 1 Rb at 2.80 Å
O ×1 at 0.3555 0.9127 0.9157; neighbours 1 W at 1.84 Å, 1 Nd at 2.36 Å, 3 Rb at 2.68–3.75 Å
O ×1 at 0.0365 0.1118 0.7328; neighbours 1 W at 1.89 Å, 1 Ca at 2.33 Å, 1 Nd at 2.48 Å, 2 Rb at 2.78–3.31 Å
O ×1 at 0.3467 0.5240 0.9200; neighbours 1 W at 1.90 Å, 2 Nd at 2.36–2.42 Å, 1 Rb at 2.81 Å
O ×1 at 0.7634 0.2406 0.3497; neighbours 2 W at 1.96–1.99 Å, 1 Ca at 2.59 Å, 1 Rb at 2.78 Å
O ×1 at 0.4122 0.2373 0.7363; neighbours 2 W at 1.97–2.11 Å, 1 Nd at 2.52 Å, 1 Rb at 2.77 Å
O ×1 at 0.6538 0.5000 0.0921; neighbours 1 W at 1.90 Å, 2 Nd at 2.27–2.48 Å, 2 Rb at 2.94–3.54 Å
O ×1 at 0.3581 0.0928 0.4293; neighbours 2 W at 1.99–2.10 Å, 1 Ca at 2.21 Å, 1 Rb at 3.27 Å
O ×1 at 0.0325 0.4713 0.7313; neighbours 1 W at 1.82 Å, 1 Ca at 2.37 Å, 1 Nd at 2.45 Å, 2 Rb at 2.81–3.44 Å
O ×1 at 0.6368 0.1030 0.0958; neighbours 1 W at 1.85 Å, 1 Nd at 2.30 Å, 3 Rb at 2.94–3.52 Å
O ×1 at 0.3602 0.4973 0.4202; neighbours 2 W at 1.99–2.08 Å, 1 Ca at 2.40 Å, 1 Nd at 2.50 Å
O ×1 at 0.9703 0.9136 0.2562; neighbours 1 W at 1.82 Å, 1 Nd at 2.35 Å, 2 Rb at 2.75–3.75 Å
O ×1 at 0.2644 0.7742 0.6567; neighbours 2 W at 1.90–1.93 Å, 1 Rb at 2.79 Å
O ×1 at 0.5920 0.7765 0.2836; neighbours 2 W at 1.95–2.03 Å, 1 Nd at 2.54 Å, 1 Rb at 3.28 Å
O ×1 at 0.9833 0.5337 0.2732; neighbours 1 W at 1.84 Å, 1 Ca at 2.32 Å, 1 Nd at 2.37 Å, 1 Rb at 2.88 Å
O ×1 at 0.6499 0.4965 0.5921; neighbours 2 W at 1.99–2.07 Å, 1 Nd at 2.47 Å, 1 Ca at 2.72 Å
Volume 352.9 Å³ per formula unit, formation energy -2.597 eV/atom

* * *

## Reactions of Tm2O3 with oxides of group 3 (±1.9 kcal/mol)

{"element": "Sc", "reaction": "Sc2O3 + Tm2O3 = 2 TmScO3", "energy per formula unit of product (kcal/mol)": "2"}
{"element": "Y", "reaction": "Y2O3 + Tm2O3 = 2 YTmO3", "energy per formula unit of product (kcal/mol)": "-1"}
{"element": "La", "reaction": "La2O3 + Tm2O3 = 2 LaTmO3", "energy per formula unit of product (kcal/mol)": "-2"}

* * *

## Average Ca voltages between lowest structures, 0 K (±0.13 V)

NiO2: step CaNi4O8 to CaNi2O4; Ca per unit of it 0.25 to 0.5; voltage against Ca metal 3.32 V. PrCrO4: step PrCrO4 to CaPrCrO4; Ca per unit of it 0 to 1; voltage against Ca metal 2.85 V.